Relaxed crystal structure (calculated, ±0.05 eV/atom)

### Li2Ba3H6B10O22
Space group C2/c (No. 15), 172 atoms in the conventional cell
Cell: a = 11.196 Å, b = 7.376 Å, c = 20.541 Å, β = 102.99 °
Ba ×8 at 0.6078 0.4697 0.0966
Ba ×4 at 0.0000 0.7419 0.2500
Li ×8 at 0.2720 0.5291 0.0380
B ×8 at 0.1016 0.4814 0.1317
B ×8 at 0.2087 0.3861 0.2480
B ×8 at 0.8939 0.6437 0.0894
B ×8 at 0.9315 0.3297 0.0500
B ×8 at 0.3132 0.5985 0.1840
H ×8 at 0.8891 0.7458 0.0001
H ×8 at 0.2815 0.3021 0.1298
H ×8 at 0.9856 0.1891 0.1891
O ×8 at 0.0226 0.6393 0.1253
O ×8 at 0.2265 0.5249 0.1263
O ×8 at 0.8534 0.4746 0.0537
O ×8 at 0.3104 0.4861 0.2443
O ×8 at 0.0552 0.3453 0.0809
O ×8 at 0.8744 0.7960 0.0411
O ×8 at 0.3168 0.1806 0.1376
O ×8 at 0.2224 0.2843 0.3047
O ×8 at 0.9368 0.0836 0.1720
O ×8 at 0.8934 0.1789 0.0166
O ×8 at 0.1038 0.3956 0.1995
Volume 413.2 Å³ per formula unit, formation energy -2.566 eV/atom